## Crystal structures (computed, from a machine-learned potential, ±5 kJ/mol per atom)

### Ba3CaTa2O9
Space group P-3m1 (No. 164), 15 atoms in the conventional cell
Cell: a = 5.880 Å, c = 7.266 Å
Ba ×2; neighbours 12 O at 2.94–3.03 Å
Ba ×1; neighbours 12 O at 2.90–2.94 Å
Ca ×1; neighbours 6 O at 2.25 Å
Ta ×2; neighbours 6 O at 1.91–2.09 Å
O ×6; neighbours 1 Ta at 1.91 Å, 1 Ca at 2.25 Å, 4 Ba at 2.90–3.03 Å
O ×3; neighbours 2 Ta at 2.09 Å, 4 Ba at 2.94 Å
Volume 217.5 Å³ per formula unit, formation energy -4915 kJ/mol
Same arrangement of atoms: Ba3NiNb2O9, Ba3MnNb2O9, Ba3ZnTa2O9, Ba3CaIr2O9

### K2ZnH8P4O16
Space group P-1 (No. 2), 31 atoms in the conventional cell
Cell: a = 6.802 Å, b = 7.327 Å, c = 7.517 Å, α = 80.43 °, β = 72.26 °, γ = 82.63 °
K ×2; neighbours 10 O at 2.74–3.43 Å
Zn ×1; neighbours 6 O at 2.07–2.11 Å
P ×2; neighbours 4 O at 1.49–1.60 Å
P ×2; neighbours 4 O at 1.49–1.60 Å
H ×2; neighbours 1 O at 1.01 Å
H ×2; neighbours 1 O at 1.01 Å
H ×2; neighbours 1 O at 0.98 Å
H ×2; neighbours 1 O at 0.98 Å
O ×2; neighbours 1 P at 1.49 Å, 1 K at 3.31 Å
O ×2; neighbours 1 H at 1.01 Å, 1 P at 1.57 Å, 2 K at 2.84–3.32 Å
O ×2; neighbours 1 P at 1.50 Å, 1 Zn at 2.08 Å, 2 K at 2.75–3.11 Å
O ×2; neighbours 1 P at 1.50 Å, 1 K at 2.86 Å
O ×2; neighbours 1 H at 1.01 Å, 1 P at 1.56 Å, 1 K at 2.74 Å
O ×2; neighbours 1 P at 1.49 Å, 1 Zn at 2.07 Å, 1 K at 2.91 Å
O ×2; neighbours 2 P at 1.60 Å, 1 K at 3.43 Å
O ×2; neighbours 2 H at 0.98 Å, 1 Zn at 2.11 Å, 1 K at 2.89 Å
Volume 350.7 Å³ per formula unit, formation energy -5929 kJ/mol

### PrCu
Space group Pnma (No. 62), 8 atoms in the conventional cell
Cell: a = 7.249 Å, b = 4.513 Å, c = 5.676 Å
Pr ×4; neighbours 7 Cu at 2.95–3.08 Å, 10 Pr at 3.74–4.51 Å
Cu ×4; neighbours 2 Cu at 2.69 Å, 7 Pr at 2.95–3.08 Å
Volume 46.4 Å³ per formula unit, formation energy -33 kJ/mol

### Li2MnVP3O12
Space group P1 (No. 1), 38 atoms in the conventional cell
Cell: a = 8.212 Å, b = 8.324 Å, c = 8.464 Å, α = 62.46 °, β = 89.37 °, γ = 61.07 °
Li ×1; neighbours 4 O at 1.91–2.06 Å
Li ×1; neighbours 4 O at 1.88–2.26 Å
Li ×1; neighbours 5 O at 2.01–2.30 Å
Li ×1; neighbours 4 O at 1.92–2.18 Å
Mn ×1; neighbours 6 O at 1.90–2.19 Å
Mn ×1; neighbours 6 O at 1.88–2.21 Å
V ×1; neighbours 6 O at 1.75–2.03 Å
V ×1; neighbours 6 O at 1.80–1.98 Å
P ×1; neighbours 4 O at 1.51–1.56 Å
P ×1; neighbours 4 O at 1.51–1.57 Å
P ×1; neighbours 4 O at 1.51–1.54 Å
P ×1; neighbours 4 O at 1.51–1.56 Å
P ×1; neighbours 4 O at 1.48–1.56 Å
P ×1; neighbours 4 O at 1.51–1.56 Å
O ×1; neighbours 1 P at 1.56 Å, 1 Mn at 1.88 Å, 1 Li at 2.15 Å
O ×1; neighbours 1 P at 1.54 Å, 1 V at 1.96 Å, 1 Li at 2.20 Å
O ×1; neighbours 1 P at 1.51 Å, 1 Li at 1.91 Å, 1 Mn at 2.19 Å
O ×1; neighbours 1 P at 1.52 Å, 1 Mn at 1.92 Å
O ×1; neighbours 1 P at 1.51 Å, 1 Li at 1.92 Å, 1 Mn at 2.12 Å
O ×1; neighbours 1 P at 1.53 Å, 1 Mn at 1.93 Å, 1 Li at 1.99 Å
O ×1; neighbours 1 P at 1.52 Å, 1 V at 1.88 Å
O ×1; neighbours 1 P at 1.53 Å, 1 Li at 1.93 Å, 1 V at 1.98 Å
O ×1; neighbours 1 P at 1.57 Å, 1 V at 1.75 Å
O ×1; neighbours 1 P at 1.51 Å, 1 Mn at 1.90 Å
O ×1; neighbours 1 P at 1.53 Å, 1 V at 1.87 Å
O ×1; neighbours 1 P at 1.54 Å, 1 V at 1.94 Å, 1 Li at 2.01 Å
O ×1; neighbours 1 P at 1.51 Å, 1 V at 1.93 Å
O ×1; neighbours 1 P at 1.56 Å, 2 Li at 1.98–2.30 Å, 1 V at 1.99 Å
O ×1; neighbours 1 P at 1.52 Å, 1 Mn at 1.88 Å
O ×1; neighbours 1 P at 1.56 Å, 1 V at 1.80 Å
O ×1; neighbours 1 P at 1.54 Å, 2 Li at 2.01–2.20 Å, 1 V at 2.03 Å
O ×1; neighbours 1 P at 1.51 Å, 1 V at 1.89 Å
O ×1; neighbours 1 P at 1.55 Å, 1 Mn at 1.92 Å, 1 Li at 2.14 Å
O ×1; neighbours 1 P at 1.48 Å, 1 Mn at 2.07 Å
O ×1; neighbours 1 P at 1.55 Å, 1 Mn at 2.02 Å, 2 Li at 2.08–2.26 Å
O ×1; neighbours 1 P at 1.51 Å, 1 Li at 1.88 Å, 1 Mn at 2.21 Å
O ×1; neighbours 1 P at 1.54 Å, 1 V at 1.90 Å
O ×1; neighbours 1 P at 1.56 Å, 1 Mn at 1.97 Å, 2 Li at 2.06–2.18 Å
Volume 215.9 Å³ per formula unit, formation energy -4547 kJ/mol

### ErPdCu4
Space group F-43m (No. 216), 24 atoms in the conventional cell
Cell: a = 6.989 Å
Er ×4; neighbours 12 Cu at 2.90 Å, 4 Pd at 3.03 Å
Cu ×16; neighbours 6 Cu at 2.45–2.49 Å, 3 Pd at 2.90 Å, 3 Er at 2.90 Å
Pd ×4; neighbours 12 Cu at 2.90 Å, 4 Er at 3.03 Å
Volume 85.3 Å³ per formula unit, formation energy -216 kJ/mol
Same arrangement of atoms: TbPdCu4, ZrTiMo4, SmUAl4, YZrFe4

### Na7Fe2O8
Space group P-1 (No. 2), 68 atoms in the conventional cell
Cell: a = 5.817 Å, b = 8.646 Å, c = 18.581 Å, α = 88.91 °, β = 87.82 °, γ = 87.66 °
Na ×2; neighbours 5 O at 2.24–2.48 Å
Na ×2; neighbours 5 O at 2.25–2.61 Å
Na ×2; neighbours 5 O at 2.25–2.44 Å
Na ×2; neighbours 5 O at 2.31–2.92 Å
Na ×2; neighbours 5 O at 2.38–2.73 Å
Na ×2; neighbours 6 O at 2.23–2.64 Å
Na ×2; neighbours 5 O at 2.22–2.53 Å
Na ×2; neighbours 5 O at 2.30–2.41 Å
Na ×2; neighbours 6 O at 2.32–2.80 Å
Na ×2; neighbours 4 O at 2.20–2.36 Å
Na ×2; neighbours 5 O at 2.32–2.67 Å
Na ×2; neighbours 6 O at 2.28–2.59 Å
Na ×2; neighbours 5 O at 2.27–2.62 Å
Na ×2; neighbours 6 O at 2.32–2.64 Å
Fe ×2; neighbours 4 O at 1.77–1.80 Å
Fe ×2; neighbours 4 O at 1.71–1.75 Å
Fe ×2; neighbours 4 O at 1.77–1.79 Å
Fe ×2; neighbours 4 O at 1.72–1.76 Å
O ×2; neighbours 1 Fe at 1.72 Å, 5 Na at 2.29–2.56 Å
O ×2; neighbours 1 Fe at 1.80 Å, 5 Na at 2.33–2.41 Å
O ×2; neighbours 1 Fe at 1.77 Å, 4 Na at 2.20–2.55 Å
O ×2; neighbours 1 Fe at 1.72 Å, 5 Na at 2.32–2.53 Å
O ×2; neighbours 1 Fe at 1.71 Å, 5 Na at 2.32–2.61 Å
O ×2; neighbours 1 Fe at 1.79 Å, 5 Na at 2.31–2.64 Å
O ×2; neighbours 1 Fe at 1.78 Å, 4 Na at 2.25–2.55 Å
O ×2; neighbours 1 Fe at 1.72 Å, 3 Na at 2.21–2.36 Å
O ×2; neighbours 1 Fe at 1.72 Å, 5 Na at 2.36–2.73 Å
O ×2; neighbours 1 Fe at 1.72 Å, 4 Na at 2.29–2.61 Å
O ×2; neighbours 1 Fe at 1.78 Å, 5 Na at 2.23–2.80 Å
O ×2; neighbours 1 Fe at 1.77 Å, 4 Na at 2.26–2.37 Å
O ×2; neighbours 1 Fe at 1.76 Å, 5 Na at 2.41–2.92 Å
O ×2; neighbours 1 Fe at 1.78 Å, 5 Na at 2.25–2.55 Å
O ×2; neighbours 1 Fe at 1.78 Å, 4 Na at 2.22–2.62 Å
O ×2; neighbours 1 Fe at 1.75 Å, 5 Na at 2.35–2.67 Å
Volume 233.2 Å³ per formula unit, formation energy -2583 kJ/mol